Crystal structures (calculated, ±0.03 eV/atom)

Na2MgHfP2SO12
Space group Cc (No. 9), 76 atoms in the conventional cell
Cell: a = 15.141 Å, b = 8.830 Å, c = 8.914 Å, β = 124.77 °
Na ×4 at 0.1874 0.5692 0.2640; neighbours 7 O at 2.30–2.84 Å
Na ×4 at 0.7738 0.7387 0.5178; neighbours 6 O at 2.26–2.77 Å
Hf ×4 at 0.5998 0.7511 0.0608; neighbours 6 O at 1.98–2.15 Å
Mg ×4 at 0.3954 0.2493 0.9392; neighbours 6 O at 1.98–2.19 Å
P ×4 at 0.9970 0.4581 0.2526; neighbours 4 O at 1.49–1.57 Å
P ×4 at 0.8466 0.9037 0.2299; neighbours 4 O at 1.50–1.56 Å
S ×4 at 0.6447 0.4012 0.2487; neighbours 4 O at 1.44–1.48 Å
O ×4 at 0.9424 0.5663 0.0959; neighbours 1 P at 1.49 Å, 1 Mg at 1.98 Å
O ×4 at 0.0407 0.8579 0.0919; neighbours 1 S at 1.44 Å, 1 Mg at 2.05 Å
O ×4 at 0.8314 0.8646 0.0525; neighbours 1 P at 1.50 Å, 1 Mg at 2.03 Å, 1 Na at 2.30 Å
O ×4 at 0.0757 0.4506 0.9330; neighbours 1 P at 1.57 Å, 1 Hf at 2.02 Å, 2 Na at 2.64–2.84 Å
O ×4 at 0.9557 0.1604 0.8937; neighbours 1 P at 1.56 Å, 1 Hf at 1.98 Å
O ×4 at 0.1557 0.1372 0.9204; neighbours 1 S at 1.48 Å, 1 Hf at 2.12 Å
O ×4 at 0.9235 0.6419 0.7698; neighbours 1 P at 1.49 Å, 1 Mg at 2.02 Å, 1 Na at 2.26 Å
O ×4 at 0.3374 0.4275 0.7485; neighbours 1 P at 1.52 Å, 1 Mg at 2.11 Å, 2 Na at 2.35–2.38 Å
O ×4 at 0.2290 0.1749 0.7450; neighbours 1 S at 1.46 Å, 1 Mg at 2.19 Å, 2 Na at 2.38–2.54 Å
O ×4 at 0.0778 0.3570 0.2391; neighbours 1 P at 1.57 Å, 1 Hf at 2.03 Å, 2 Na at 2.43–2.77 Å
O ×4 at 0.6595 0.5677 0.2532; neighbours 1 S at 1.48 Å, 1 Hf at 2.15 Å, 1 Na at 2.49 Å
O ×4 at 0.7591 0.8244 0.2438; neighbours 1 P at 1.56 Å, 1 Hf at 2.10 Å, 2 Na at 2.44–2.47 Å
Volume 244.7 Å³ per formula unit, formation energy -2.681 eV/atom

MgFe12O12F12
Space group Pm (No. 6), 37 atoms in the conventional cell
Cell: a = 9.357 Å, b = 3.013 Å, c = 14.259 Å, β = 91.14 °
Mg ×1 at 0.2359 0.0000 0.9924; neighbours 1 F at 1.89 Å, 5 O at 1.96–2.10 Å
Fe ×1 at 0.9514 0.0000 0.0112; neighbours 5 O at 1.84–2.18 Å
Fe ×1 at 0.9793 0.0000 0.3367; neighbours 3 O at 1.89 Å, 3 F at 2.08–2.14 Å
Fe ×1 at 0.9998 0.0000 0.6668; neighbours 6 F at 2.03–2.08 Å
Fe ×1 at 0.7598 0.5000 0.1769; neighbours 3 O at 1.89 Å, 3 F at 2.04–2.09 Å
Fe ×1 at 0.7577 0.5000 0.4865; neighbours 3 O at 1.89 Å, 3 F at 2.05–2.10 Å
Fe ×1 at 0.7406 0.5000 0.8460; neighbours 3 O at 1.89 Å, 3 F at 2.10–2.14 Å
Fe ×1 at 0.5014 0.0000 0.3515; neighbours 3 O at 1.89 Å, 3 F at 2.08–2.11 Å
Fe ×1 at 0.5122 0.0000 0.9959; neighbours 4 O at 1.93–2.27 Å, 2 F at 2.06 Å
Fe ×1 at 0.4942 0.0000 0.6563; neighbours 3 O at 1.90 Å, 3 F at 2.03–2.10 Å
Fe ×1 at 0.2533 0.5000 0.1639; neighbours 3 O at 1.91–2.07 Å, 3 F at 2.03–2.09 Å
Fe ×1 at 0.2717 0.5000 0.4963; neighbours 3 O at 1.89 Å, 3 F at 2.09–2.11 Å
Fe ×1 at 0.2892 0.5000 0.8153; neighbours 3 O at 1.87–1.94 Å, 3 F at 2.03–2.15 Å
O ×1 at 0.8966 0.5000 0.2759; neighbours 3 Fe at 1.89 Å
O ×1 at 0.8875 0.5000 0.9405; neighbours 3 Fe at 1.90 Å
O ×1 at 0.8383 0.0000 0.1152; neighbours 3 Fe at 1.84–1.90 Å
O ×1 at 0.8567 0.0000 0.4406; neighbours 3 Fe at 1.89 Å
O ×1 at 0.6421 0.0000 0.8925; neighbours 3 Fe at 1.89–1.93 Å
O ×1 at 0.5997 0.5000 0.4009; neighbours 3 Fe at 1.89 Å
O ×1 at 0.3681 0.5000 0.9423; neighbours 3 Fe at 1.94–2.15 Å, 2 Mg at 2.08 Å
O ×1 at 0.4077 0.5000 0.5971; neighbours 3 Fe at 1.90 Å
O ×1 at 0.3470 0.0000 0.1105; neighbours 3 Fe at 1.91–2.27 Å, 1 Mg at 1.96 Å
O ×1 at 0.3446 0.0000 0.4328; neighbours 3 Fe at 1.89 Å
O ×1 at 0.3748 0.0000 0.7627; neighbours 3 Fe at 1.87–1.90 Å
O ×1 at 0.1097 0.5000 0.0518; neighbours 3 Fe at 2.07–2.18 Å, 2 Mg at 2.10 Å
F ×1 at 0.8899 0.5000 0.6027; neighbours 3 Fe at 2.03–2.05 Å
F ×1 at 0.8531 0.0000 0.7708; neighbours 3 Fe at 2.04–2.14 Å
F ×1 at 0.6380 0.0000 0.2378; neighbours 3 Fe at 2.08 Å
F ×1 at 0.6577 0.0000 0.5644; neighbours 3 Fe at 2.03–2.10 Å
F ×1 at 0.6030 0.5000 0.0760; neighbours 3 Fe at 2.04–2.06 Å
F ×1 at 0.6172 0.5000 0.7217; neighbours 3 Fe at 2.10 Å
F ×1 at 0.3962 0.5000 0.2732; neighbours 3 Fe at 2.03–2.11 Å
F ×1 at 0.1469 0.0000 0.2363; neighbours 3 Fe at 2.09–2.14 Å
F ×1 at 0.1501 0.0000 0.8711; neighbours 1 Mg at 1.89 Å, 2 Fe at 2.15 Å
F ×1 at 0.1493 0.0000 0.5605; neighbours 3 Fe at 2.08–2.11 Å
F ×1 at 0.1015 0.5000 0.3993; neighbours 3 Fe at 2.08 Å
F ×1 at 0.1207 0.5000 0.7231; neighbours 3 Fe at 2.03 Å
Volume 401.9 Å³ per formula unit, formation energy -2.124 eV/atom

RbNaMg14O15
Space group Pmm2 (No. 25), 31 atoms in the conventional cell
Cell: a = 4.116 Å, b = 8.352 Å, c = 11.111 Å
Rb ×1 at 0.0000 0.5000 0.0437; neighbours 5 O at 2.62–3.14 Å
Na ×1 at 0.0000 0.0000 0.9750; neighbours 4 O at 2.16–2.22 Å
Mg ×1 at 0.0000 0.0000 0.5022; neighbours 5 O at 2.02–2.08 Å
Mg ×1 at 0.0000 0.5000 0.5185; neighbours 6 O at 1.93–2.17 Å
Mg ×2 at 0.5000 0.7506 0.9032; neighbours 5 O at 2.06–2.15 Å
Mg ×2 at 0.5000 0.7506 0.5270; neighbours 6 O at 2.04–2.25 Å
Mg ×1 at 0.5000 0.0000 0.7304; neighbours 4 O at 1.89–2.25 Å
Mg ×1 at 0.5000 0.5000 0.7228; neighbours 6 O at 1.94–2.29 Å
Mg ×1 at 0.5000 0.0000 0.3245; neighbours 5 O at 2.06–2.26 Å
Mg ×1 at 0.5000 0.5000 0.3352; neighbours 5 O at 2.01–2.10 Å
Mg ×2 at 0.0000 0.7179 0.7368; neighbours 5 O at 1.89–2.44 Å
Mg ×2 at 0.0000 0.7484 0.3321; neighbours 5 O at 2.06–2.10 Å
O ×1 at 0.0000 0.5000 0.6919; neighbours 5 Mg at 1.89–2.09 Å
O ×1 at 0.0000 0.0000 0.3207; neighbours 5 Mg at 2.02–2.10 Å
O ×1 at 0.0000 0.5000 0.3259; neighbours 5 Mg at 2.06–2.14 Å, 1 Rb at 3.14 Å
O ×2 at 0.5000 0.7600 0.7102; neighbours 6 Mg at 2.02–2.18 Å
O ×2 at 0.5000 0.7516 0.3248; neighbours 5 Mg at 2.06–2.25 Å
O ×1 at 0.5000 0.0000 0.9005; neighbours 3 Mg at 1.89–2.08 Å, 2 Na at 2.22 Å
O ×1 at 0.5000 0.5000 0.8976; neighbours 3 Mg at 1.94–2.09 Å, 2 Rb at 2.62 Å
O ×1 at 0.5000 0.0000 0.5278; neighbours 6 Mg at 2.08–2.26 Å
O ×1 at 0.5000 0.5000 0.5164; neighbours 6 Mg at 2.01–2.29 Å
O ×2 at 0.0000 0.7581 0.9053; neighbours 3 Mg at 1.90–2.06 Å, 1 Na at 2.16 Å, 1 Rb at 2.65 Å
O ×2 at 0.0000 0.7595 0.5191; neighbours 6 Mg at 2.02–2.44 Å
Volume 382.0 Å³ per formula unit, formation energy -2.672 eV/atom

Ba4Sn3O10
Space group I4/mmm (No. 139), 34 atoms in the conventional cell
Cell: a = 4.111 Å, c = 29.627 Å
Ba ×4 at 0.5000 0.5000 0.5686; neighbours 12 O at 2.89–2.91 Å
Ba ×4 at 0.0000 0.0000 0.7970; neighbours 9 O at 2.64–2.91 Å
Sn ×2 at 0.0000 0.0000 0.5000; neighbours 6 O at 2.05 Å
Sn ×4 at 0.0000 0.0000 0.6387; neighbours 6 O at 2.05 Å
O ×4 at 0.0000 0.0000 0.5691; neighbours 2 Sn at 2.05 Å, 4 Ba at 2.91 Å
O ×4 at 0.0000 0.0000 0.7079; neighbours 1 Sn at 2.05 Å, 5 Ba at 2.64–2.91 Å
O ×4 at 0.0000 0.5000 0.5000; neighbours 2 Sn at 2.06 Å, 4 Ba at 2.89 Å
O ×8 at 0.0000 0.5000 0.8622; neighbours 2 Sn at 2.06 Å, 4 Ba at 2.82–2.90 Å
Volume 250.3 Å³ per formula unit, formation energy -2.655 eV/atom